Relaxed crystal structures (calculated, from a machine-learned potential, ±0.05 eV per atom)

HfWC2
Space group R-3m (No. 166), 12 atoms in the conventional cell
Cell: a = 3.161 Å, c = 15.515 Å
Hf ×3 at 0.6667 0.3333 0.3333; neighbours 6 C at 2.27 Å, 6 Hf at 3.16 Å, 6 W at 3.16 Å
W ×3 at 0.3333 0.6667 0.1667; neighbours 6 C at 2.20 Å, 6 W at 3.16 Å, 6 Hf at 3.16 Å
C ×6 at 0.0000 0.0000 0.2460; neighbours 3 W at 2.20 Å, 3 Hf at 2.27 Å
Volume 44.7 Å³ per formula unit, formation energy -2.11 eV per formula unit
Same arrangement of atoms: TiMoC2, HfTiC2, TiTaC2, TaNbC2

Hf3Zn3C
Space group Fd-3m (No. 227), 112 atoms in the conventional cell, origin choice 2
Cell: a = 12.054 Å
Hf ×48 at 0.6250 0.6250 0.3145; neighbours 2 C at 2.27 Å, 6 Zn at 2.89–3.09 Å, 8 Hf at 3.19–3.23 Å
Zn ×32 at 0.0437 0.0437 0.7063; neighbours 6 Zn at 2.60–2.77 Å, 6 Hf at 2.89–3.09 Å
Zn ×16 at 0.7500 0.7500 0.5000; neighbours 6 Zn at 2.60 Å, 6 Hf at 3.09 Å
C ×16 at 0.7500 0.7500 0.0000; neighbours 6 Hf at 2.27 Å
Volume 109.5 Å³ per formula unit, formation energy -3.75 eV per formula unit
Same arrangement of atoms: Mo3Ni3C, Nb3Co3C, Mo3Co3C, Nb3Cr3C

Hg2C3N9I7
Space group P1 (No. 1), 42 atoms in the conventional cell
Cell: a = 7.607 Å, b = 7.614 Å, c = 19.977 Å, α = 79.49 °, β = 82.15 °, γ = 88.99 °
Hg ×1 at 0.0214 0.9283 0.8721; neighbours 4 I at 2.66–3.52 Å, 1 N at 2.82 Å
Hg ×1 at 0.2576 0.0269 0.6499; neighbours 4 I at 2.64–3.64 Å
Hg ×1 at 0.8200 0.0309 0.1463; neighbours 4 I at 2.65–3.45 Å
Hg ×1 at 0.7400 0.0476 0.3767; neighbours 3 I at 2.65–2.82 Å, 1 N at 2.80 Å
C ×1 at 0.6208 0.5544 0.7804; neighbours 2 N at 1.16–1.37 Å
C ×1 at 0.1846 0.5472 0.3039; neighbours 2 N at 1.16–1.38 Å
C ×1 at 0.5884 0.2101 0.9621; neighbours 2 N at 1.16–1.36 Å
C ×1 at 0.7670 0.6491 0.5083; neighbours 2 N at 1.16–1.37 Å
C ×1 at 0.3688 0.7455 0.9695; neighbours 2 N at 1.16–1.37 Å
C ×1 at 0.3966 0.4280 0.4583; neighbours 2 N at 1.16–1.38 Å
I ×1 at 0.8783 0.6524 0.9632; neighbours 1 Hg at 2.66 Å
I ×1 at 0.3746 0.9106 0.5351; neighbours 1 Hg at 2.64 Å
I ×1 at 0.0592 0.1276 0.0369; neighbours 1 Hg at 2.65 Å
I ×1 at 0.9268 0.1565 0.4646; neighbours 1 Hg at 2.65 Å, 1 I at 3.33 Å
I ×1 at 0.1190 0.2725 0.8513; neighbours 1 Hg at 2.68 Å, 1 I at 3.26 Å
I ×1 at 0.7891 0.0915 0.6329; neighbours 2 I at 2.73–3.33 Å, 1 Hg at 3.64 Å
I ×1 at 0.8094 0.5828 0.1379; neighbours 1 I at 2.71 Å, 1 Hg at 3.45 Å
I ×1 at 0.4124 0.9980 0.3471; neighbours 1 Hg at 2.69 Å, 1 I at 3.30 Å
I ×1 at 0.6822 0.0625 0.7704; neighbours 1 I at 2.73 Å, 1 Hg at 3.52 Å
I ×1 at 0.2609 0.3499 0.6868; neighbours 1 Hg at 2.69 Å, 1 I at 3.26 Å
I ×1 at 0.4664 0.0079 0.1798; neighbours 1 Hg at 2.68 Å, 1 I at 3.30 Å
I ×1 at 0.6964 0.5071 0.2747; neighbours 1 I at 2.71 Å
I ×1 at 0.1481 0.7582 0.7594; neighbours 2 Hg at 2.75–2.85 Å
I ×1 at 0.9898 0.9968 0.2638; neighbours 2 Hg at 2.80–2.82 Å
N ×1 at 0.7819 0.5493 0.6818; neighbours 2 N at 1.25–1.39 Å
N ×1 at 0.1850 0.5407 0.2352; neighbours 1 N at 1.19 Å, 1 C at 1.38 Å
N ×1 at 0.5767 0.5111 0.8389; neighbours 1 C at 1.16 Å
N ×1 at 0.6542 0.6233 0.7116; neighbours 1 N at 1.25 Å, 1 C at 1.37 Å
N ×1 at 0.2400 0.4172 0.2101; neighbours 1 N at 1.19 Å
N ×1 at 0.1729 0.5724 0.3598; neighbours 1 C at 1.16 Å
N ×1 at 0.5550 0.3155 0.0107; neighbours 1 N at 1.24 Å, 1 C at 1.36 Å
N ×1 at 0.7237 0.5763 0.5763; neighbours 1 N at 1.25 Å, 1 C at 1.37 Å
N ×1 at 0.3786 0.6804 0.0378; neighbours 1 N at 1.24 Å, 1 C at 1.37 Å
N ×1 at 0.2496 0.4159 0.5077; neighbours 1 N at 1.19 Å, 1 C at 1.38 Å
N ×1 at 0.6353 0.1087 0.9266; neighbours 1 C at 1.16 Å
N ×1 at 0.7814 0.7026 0.4496; neighbours 1 C at 1.16 Å, 1 Hg at 2.80 Å
N ×1 at 0.3523 0.8284 0.9160; neighbours 1 C at 1.16 Å, 1 Hg at 2.82 Å
N ×1 at 0.5251 0.4118 0.4216; neighbours 1 C at 1.16 Å
N ×1 at 0.4306 0.4214 0.0012; neighbours 2 N at 1.24–1.45 Å
N ×1 at 0.8225 0.6305 0.6134; neighbours 2 N at 1.25–1.39 Å
N ×1 at 0.4121 0.5206 0.0571; neighbours 2 N at 1.24–1.45 Å
N ×1 at 0.1453 0.5317 0.5134; neighbours 1 N at 1.19 Å
Volume 563.5 Å³ per formula unit, formation energy 12.40 eV per formula unit